Relaxed crystal structures (calculated, from a machine-learned potential, ±0.05 eV/atom)

### Na3MgAlSi7O18
Space group C2 (No. 5), 120 atoms in the conventional cell
Cell: a = 26.820 Å, b = 8.536 Å, c = 5.229 Å, β = 94.05 °
Na ×4; neighbours 8 O at 2.33–2.77 Å
Na ×2; neighbours 8 O at 2.33–2.68 Å
Na ×2; neighbours 8 O at 2.36–2.85 Å
Na ×4; neighbours 8 O at 2.32–2.73 Å
Mg ×4; neighbours 6 O at 1.94–2.13 Å
Al ×2; neighbours 6 O at 1.87–2.02 Å
Al ×2; neighbours 6 O at 1.83–1.96 Å
Si ×4; neighbours 4 O at 1.62 Å
Si ×4; neighbours 4 O at 1.62 Å
Si ×4; neighbours 4 O at 1.59–1.64 Å
Si ×4; neighbours 4 O at 1.56–1.64 Å
Si ×4; neighbours 6 O at 1.77–1.86 Å
Si ×4; neighbours 4 O at 1.57–1.65 Å
Si ×4; neighbours 4 O at 1.58–1.64 Å
O ×4; neighbours 2 Si at 1.62–1.65 Å, 2 Na at 2.41–2.73 Å
O ×4; neighbours 2 Si at 1.63–1.86 Å, 1 Mg at 2.09 Å, 1 Na at 2.37 Å
O ×4; neighbours 2 Si at 1.63 Å, 2 Na at 2.37–2.85 Å
O ×4; neighbours 1 Si at 1.59 Å, 1 Al at 1.87 Å, 1 Na at 2.40 Å
O ×4; neighbours 1 Si at 1.57 Å, 1 Mg at 1.95 Å, 1 Na at 2.43 Å
O ×4; neighbours 2 Si at 1.63–1.84 Å, 1 Mg at 2.09 Å, 1 Na at 2.33 Å
O ×4; neighbours 2 Si at 1.62–1.64 Å, 2 Na at 2.43–2.70 Å
O ×4; neighbours 1 Si at 1.64 Å, 2 Al at 1.91–1.95 Å, 1 Na at 2.36 Å
O ×4; neighbours 2 Si at 1.63 Å, 2 Na at 2.33–2.77 Å
O ×4; neighbours 2 Si at 1.62–1.78 Å, 1 Na at 2.34 Å
O ×4; neighbours 1 Si at 1.56 Å, 1 Mg at 1.94 Å, 1 Na at 2.42 Å
O ×4; neighbours 1 Si at 1.63 Å, 2 Al at 1.96–2.02 Å, 1 Na at 2.33 Å
O ×4; neighbours 2 Si at 1.64–1.77 Å, 1 Mg at 2.11 Å, 1 Na at 2.32 Å
O ×4; neighbours 2 Si at 1.63 Å, 2 Na at 2.36–2.68 Å
O ×4; neighbours 2 Si at 1.62–1.81 Å, 1 Na at 2.35 Å
O ×4; neighbours 1 Si at 1.58 Å, 1 Al at 1.83 Å, 1 Na at 2.40 Å
O ×4; neighbours 2 Si at 1.64–1.79 Å, 1 Mg at 2.13 Å, 1 Na at 2.35 Å
O ×4; neighbours 2 Si at 1.63 Å, 2 Na at 2.32–2.71 Å
Volume 298.5 Å³ per formula unit, formation energy -3.075 eV/atom

### Mg6NbAl
Space group Amm2 (No. 38), 16 atoms in the conventional cell
Cell: a = 4.842 Å, b = 6.207 Å, c = 10.807 Å
Mg ×4; neighbours 1 Al at 2.92 Å, 8 Mg at 3.00–3.21 Å, 2 Nb at 3.01 Å
Mg ×2; neighbours 10 Mg at 3.00–3.13 Å, 2 Al at 3.11 Å
Mg ×4; neighbours 8 Mg at 3.01–3.15 Å, 2 Nb at 3.05–3.18 Å, 2 Al at 3.07 Å
Mg ×2; neighbours 10 Mg at 3.00–3.15 Å, 2 Nb at 3.10 Å
Nb ×2; neighbours 2 Al at 2.86 Å, 10 Mg at 3.01–3.18 Å
Al ×2; neighbours 2 Nb at 2.86 Å, 8 Mg at 2.92–3.11 Å
Volume 162.4 Å³ per formula unit, formation energy 0.110 eV/atom

### Mg6NbAl
Space group Amm2 (No. 38), 16 atoms in the conventional cell
Cell: a = 4.939 Å, b = 5.956 Å, c = 10.960 Å
Mg ×4; neighbours 8 Mg at 2.97–3.08 Å, 2 Al at 3.08–3.16 Å, 2 Nb at 3.10–3.14 Å
Mg ×4; neighbours 8 Mg at 2.88–3.21 Å, 2 Nb at 3.03 Å, 2 Al at 3.06 Å
Mg ×2; neighbours 10 Mg at 2.98–3.18 Å, 2 Al at 3.00 Å
Mg ×2; neighbours 2 Nb at 2.97 Å, 10 Mg at 2.98–3.21 Å
Nb ×2; neighbours 10 Mg at 2.97–3.14 Å, 2 Al at 2.98 Å
Al ×2; neighbours 2 Nb at 2.98 Å, 10 Mg at 3.00–3.16 Å
Volume 161.2 Å³ per formula unit, formation energy 0.114 eV/atom

### Mg16NiAl12
Space group R3m (No. 160), 87 atoms in the conventional cell
Cell: a = 14.533 Å, c = 9.191 Å
Mg ×9; neighbours 6 Mg at 2.96–3.51 Å, 6 Al at 3.01–3.16 Å
Mg ×9; neighbours 5 Al at 2.90–3.13 Å, 1 Ni at 2.98 Å, 6 Mg at 3.01–3.41 Å
Mg ×3; neighbours 1 Ni at 2.51 Å, 9 Al at 3.04–3.16 Å, 3 Mg at 3.12 Å
Mg ×9; neighbours 7 Mg at 2.96–3.06 Å, 5 Al at 2.99–3.07 Å
Mg ×18; neighbours 5 Al at 2.86–3.07 Å, 8 Mg at 3.01–3.51 Å
Al ×9; neighbours 3 Al at 2.68–2.77 Å, 8 Mg at 2.90–3.04 Å
Al ×9; neighbours 3 Al at 2.68–2.78 Å, 7 Mg at 2.90–3.16 Å
Al ×18; neighbours 3 Al at 2.62–2.78 Å, 1 Ni at 2.73 Å, 7 Mg at 2.86–3.16 Å
Ni ×3; neighbours 4 Mg at 2.51–2.98 Å, 6 Al at 2.73 Å
Volume 560.4 Å³ per formula unit, formation energy -0.030 eV/atom
Same arrangement of atoms: Mg16TcAl12, Mg16RhAl12, Mg16OsAl12, Mg16RuAl12